Crystal structures (computed, machine-learned potential, ±0.05 eV/atom)

SmPd2Ge2
Space group I4/mmm (No. 139), 10 atoms in the conventional cell
Cell: a = 4.225 Å, c = 10.136 Å
Sm ×2 at 0.0000 0.0000 0.0000
Ge ×4 at 0.5000 0.5000 0.1203
Pd ×4 at 0.5000 0.0000 0.2500
Volume 90.5 Å³ per formula unit, formation energy -0.913 eV/atom

KW3O9
Space group Pm (No. 6), 65 atoms in the conventional cell
Cell: a = 7.372 Å, b = 3.799 Å, c = 32.104 Å, β = 96.38 °
K: neighbours 10 to 11 O at 2.89–3.43 Å
W: neighbours 6 O at 1.84–2.01 Å
O: neighbours 2 W at 1.84–2.01 Å, 0 to 2 K at 2.89–3.43 Å
Volume 178.7 Å³ per formula unit, formation energy -2.250 eV/atom